Relaxed crystal structures (computed, ±6 kJ/mol per atom)

### Li4Ni3V5O16
Space group P1 (No. 1), 28 atoms in the conventional cell
Cell: a = 5.764 Å, b = 5.783 Å, c = 9.431 Å, α = 90.56 °, β = 90.67 °, γ = 119.74 °
Li ×1 at 0.3408 0.6388 0.0982
Li ×1 at 0.0175 0.0302 0.0128
Li ×1 at 0.0071 0.0022 0.5069
Li ×1 at 0.6534 0.3287 0.5986
V ×1 at 0.6402 0.8407 0.7777
V ×1 at 0.1455 0.3523 0.7798
V ×1 at 0.8098 0.1721 0.2579
V ×1 at 0.3471 0.6681 0.4945
V ×1 at 0.6701 0.3774 0.9982
Ni ×1 at 0.1809 0.8513 0.7905
Ni ×1 at 0.8291 0.6461 0.2907
Ni ×1 at 0.3432 0.1641 0.2928
O ×1 at 0.6505 0.8169 0.4108
O ×1 at 0.4757 0.5253 0.6573
O ×1 at 0.3590 0.6778 0.8980
O ×1 at 0.9772 0.9983 0.6956
O ×1 at 0.9848 0.0019 0.2063
O ×1 at 0.1830 0.3495 0.4160
O ×1 at 0.4799 0.9587 0.6506
O ×1 at 0.0251 0.5023 0.6658
O ×1 at 0.8276 0.1779 0.8998
O ×1 at 0.1760 0.8187 0.4172
O ×1 at 0.9689 0.4574 0.1530
O ×1 at 0.5235 0.0066 0.1592
O ×1 at 0.6942 0.3038 0.3958
O ×1 at 0.8334 0.6753 0.9122
O ×1 at 0.5209 0.4595 0.1541
O ×1 at 0.3358 0.1985 0.9016
Volume 272.9 Å³ per formula unit, formation energy -5877 kJ/mol

### V4O7F5
Space group P1 (No. 1), 16 atoms in the conventional cell
Cell: a = 5.230 Å, b = 5.237 Å, c = 8.870 Å, α = 75.68 °, β = 74.16 °, γ = 61.82 °
V ×1 at 0.7380 0.7934 0.7293
V ×1 at 0.4857 0.5516 0.5037
V ×1 at 0.2488 0.3015 0.2343
V ×1 at 0.9803 0.0487 0.9784
O ×1 at 0.3577 0.8833 0.4197
O ×1 at 0.9147 0.9205 0.8467
O ×1 at 0.8589 0.3946 0.9172
O ×1 at 0.3780 0.4031 0.3461
O ×1 at 0.6037 0.5639 0.6582
O ×1 at 0.1593 0.5707 0.0939
O ×1 at 0.6511 0.0694 0.5939
F ×1 at 0.3875 0.9347 0.8894
F ×1 at 0.1276 0.5429 0.6260
F ×1 at 0.8647 0.4113 0.3695
F ×1 at 0.6327 0.0516 0.1290
F ×1 at 0.1112 0.0589 0.1649
Volume 204.0 Å³ per formula unit, formation energy -3951 kJ/mol

### UOs3B2
Space group P6/mmm (No. 191), 6 atoms in the conventional cell
Cell: a = 5.519 Å, c = 2.971 Å
U ×1 at 0.0000 0.0000 0.0000
B ×2 at 0.6667 0.3333 0.0000
Os ×3 at 0.5000 0.0000 0.5000
Volume 78.4 Å³ per formula unit, formation energy -183 kJ/mol
Same arrangement of atoms: URu3B2, ThRu3B2, EuRh3B2, PuRu3B2

### MgSb4O10
Space group P1 (No. 1), 15 atoms in the conventional cell
Cell: a = 5.162 Å, b = 5.334 Å, c = 7.843 Å, α = 105.93 °, β = 104.75 °, γ = 90.07 °
Mg ×1 at 0.0184 0.4978 0.4979
Sb ×1 at 0.8857 0.7907 0.2355
Sb ×1 at 0.6021 0.6864 0.7674
Sb ×1 at 0.0976 0.1543 0.7188
Sb ×1 at 0.3743 0.2418 0.2058
O ×1 at 0.5877 0.7430 0.0152
O ×1 at 0.3260 0.2659 0.9602
O ×1 at 0.9073 0.4867 0.7295
O ×1 at 0.0773 0.9546 0.1162
O ×1 at 0.3645 0.3681 0.6451
O ×1 at 0.9445 0.1028 0.4475
O ×1 at 0.6866 0.6267 0.3541
O ×1 at 0.2688 0.8290 0.6534
O ×1 at 0.7875 0.9906 0.7556
O ×1 at 0.1223 0.5116 0.2681
Volume 200.2 Å³ per formula unit, formation energy -2310 kJ/mol

### CaAu2
Space group Imma (No. 74), 12 atoms in the conventional cell
Cell: a = 4.581 Å, b = 7.014 Å, c = 8.137 Å
Ca ×4 at 0.5000 0.7500 0.4570
Au ×8 at 0.0000 0.4574 0.3386
Volume 65.4 Å³ per formula unit, formation energy -172 kJ/mol

### FeV3Sb2P6O24
Space group P1 (No. 1), 36 atoms in the conventional cell
Cell: a = 8.521 Å, b = 8.532 Å, c = 8.863 Å, α = 89.96 °, β = 61.33 °, γ = 60.13 °
V ×1 at 0.7008 0.6485 0.9535
V ×1 at 0.2914 0.8550 0.5623
V ×1 at 0.2907 0.3544 0.0627
Fe ×1 at 0.6900 0.1549 0.4652
Sb ×1 at 0.9627 0.0193 0.0556
Sb ×1 at 0.9662 0.5164 0.5500
P ×1 at 0.2125 0.2494 0.7461
P ×1 at 0.7943 0.9569 0.7437
P ×1 at 0.5020 0.5391 0.7471
P ×1 at 0.5050 0.4573 0.2440
P ×1 at 0.2127 0.0379 0.2462
P ×1 at 0.7901 0.7507 0.2485
O ×1 at 0.5893 0.1108 0.9137
O ×1 at 0.3805 0.5072 0.9203
O ×1 at 0.1932 0.3075 0.9176
O ×1 at 0.1938 0.0832 0.7405
O ×1 at 0.4053 0.2220 0.5731
O ×1 at 0.0128 0.4240 0.7495
O ×1 at 0.9903 0.9279 0.7325
O ×1 at 0.8135 0.7612 0.7506
O ×1 at 0.3825 0.6133 0.4141
O ×1 at 0.6726 0.5649 0.7526
O ×1 at 0.6776 0.2652 0.2516
O ×1 at 0.1916 0.0129 0.4217
O ×1 at 0.8015 0.9746 0.5702
O ×1 at 0.3483 0.7220 0.7337
O ×1 at 0.3513 0.4231 0.2339
O ×1 at 0.6488 0.3711 0.5766
O ×1 at 0.1891 0.2250 0.2325
O ×1 at 0.0128 0.0581 0.2523
O ×1 at 0.9840 0.5885 0.2425
O ×1 at 0.5831 0.8038 0.4205
O ×1 at 0.8035 0.9301 0.2513
O ×1 at 0.8002 0.7148 0.0752
O ×1 at 0.6487 0.4779 0.0702
O ×1 at 0.4074 0.8709 0.0784
Volume 465.6 Å³ per formula unit, formation energy -8095 kJ/mol